Lowest-energy products of mixtures of solids, 0 K (computed)

2 RuCl3 + 3 SnCl2 = 2 Ru + 3 SnCl4
Formation energies (kJ/mol): RuCl3 -256.90; SnCl2 -333.95; Ru 0.00; SnCl4 -547.43.
ΔE = 2×(0.00) + 3×(-547.43) − 2×(-256.90) − 3×(-333.95) ≈ -127 ± 30 kJ/mol

3 Hg2Br2 + 2 In = 6 Hg + 2 InBr3
Formation energies (kJ/mol): Hg2Br2 -190.6; In 0.0; Hg 0.0; InBr3 -380.9.
ΔE = 6×(0.0) + 2×(-380.9) − 3×(-190.6) − 2×(0.0) ≈ -190 ± 30 kJ/mol

2 PuF4 + Cr = CrF2 + 2 PuF3
Formation energies (kJ/mol): PuF4 -1833; Cr 0; CrF2 -780; PuF3 -1587.
ΔE = 1×(-780) + 2×(-1587) − 2×(-1833) − 1×(0) = -288 ± 20 kJ/mol

TbBr3 + CuBr2: no products of lower energy found

6 PuSe2 + 2 Rb2Se = 3 Pu2Se3 + Rb2Se3 + 2 RbSe
Formation energies (kJ/mol): PuSe2 -488.4; Rb2Se -361.6; Pu2Se3 -951.2; Rb2Se3 -463.8; RbSe -216.3.
ΔE = 3×(-951.2) + 1×(-463.8) + 2×(-216.3) − 6×(-488.4) − 2×(-361.6) ≈ -96 ± 70 kJ/mol

Ho2O3 + Tl2O: no products of lower energy found